# Crystal structures (calculated, ±0.07 eV/atom)

### CaSn2S5
Space group Pnma (No. 62), 32 atoms in the conventional cell
Cell: a = 14.675 Å, b = 9.659 Å, c = 6.380 Å
Ca ×4 at 0.4736 0.7500 0.3780
Sn ×8 at 0.1706 0.5390 0.3954
S ×4 at 0.0978 0.7500 0.5062
S ×8 at 0.0496 0.4593 0.1994
S ×8 at 0.3173 0.5695 0.2379
Volume 226.1 Å³ per formula unit, formation energy -0.769 eV/atom

### NaFeRuO4
Space group Pnma (No. 62), 28 atoms in the conventional cell
Cell: a = 9.188 Å, b = 2.986 Å, c = 10.682 Å
Na ×4 at 0.2377 0.2500 0.6520
Fe ×4 at 0.0830 0.2500 0.4020
Ru ×4 at 0.0581 0.2500 0.8813
O ×4 at 0.9721 0.2500 0.7179
O ×4 at 0.8829 0.2500 0.4809
O ×4 at 0.3031 0.2500 0.3464
O ×4 at 0.0816 0.2500 0.0680
Volume 73.3 Å³ per formula unit, formation energy -1.450 eV/atom

### ScRu
Space group Pm-3m (No. 221), 2 atoms in the conventional cell
Cell: a = 3.187 Å
Sc ×1 at 0.5000 0.5000 0.5000
Ru ×1 at 0.0000 0.0000 0.0000
Volume 32.4 Å³ per formula unit, formation energy -0.511 eV/atom
Same arrangement of atoms: MgRh, MnSn, ErRh, ZrRh

### Na3NiBAsO7
Space group P2_1/m (No. 11), 26 atoms in the conventional cell
Cell: a = 5.120 Å, b = 6.826 Å, c = 8.811 Å, β = 92.33 °
Na ×2 at 0.7764 0.7500 0.9192
Na ×4 at 0.2553 0.9917 0.7405
Ni ×2 at 0.7859 0.2500 0.6695
B ×2 at 0.7190 0.2500 0.9319
As ×2 at 0.7192 0.7500 0.5784
O ×2 at 0.3151 0.7500 0.9199
O ×2 at 0.9587 0.2500 0.8624
O ×2 at 0.5261 0.2500 0.8160
O ×4 at 0.7906 0.9425 0.6911
O ×2 at 0.3933 0.7500 0.5318
O ×2 at 0.1259 0.2500 0.5847
Volume 153.8 Å³ per formula unit, formation energy -1.909 eV/atom

### Na8In2Zr2Si5SO24
Space group P1 (No. 1), 126 atoms in the conventional cell
Cell: a = 9.096 Å, b = 9.117 Å, c = 22.110 Å, α = 90.06 °, β = 90.72 °, γ = 119.90 °
Na: neighbours 6 to 8 O at 2.29–3.05 Å
Zr: neighbours 6 O at 1.94–2.41 Å
In: neighbours 6 O at 2.04–2.65 Å
Si: neighbours 4 O at 1.60–1.65 Å
S: neighbours 4 O at 1.46–1.49 Å
O: neighbours 0 to 1 Si at 1.60–1.65 Å, 0 to 1 In at 2.04–2.65 Å, 1 to 4 Na at 2.29–3.05 Å, 0 to 1 Zr at 1.94–2.41 Å, 0 to 1 S at 1.46–1.49 Å
Volume 529.8 Å³ per formula unit, formation energy -2.696 eV/atom

### PrSmCo4Ni6
Space group Pmmm (No. 47), 12 atoms in the conventional cell
Cell: a = 3.959 Å, b = 4.938 Å, c = 8.552 Å
Pr ×1 at 0.5000 0.0000 0.5000
Sm ×1 at 0.5000 0.5000 0.0000
Co ×2 at 0.5000 0.0000 0.8346
Co ×2 at 0.5000 0.5000 0.3322
Ni ×1 at 0.0000 0.5000 0.5000
Ni ×1 at 0.0000 0.0000 0.0000
Ni ×4 at 0.0000 0.2512 0.7518
Volume 167.2 Å³ per formula unit, formation energy -0.153 eV/atom

### MnH4S2O10
Space group P2_1/c (No. 14), 34 atoms in the conventional cell
Cell: a = 5.500 Å, b = 12.871 Å, c = 4.862 Å, β = 99.62 °
Mn ×2 at 0.0000 0.5000 0.5000
H ×4 at 0.9057 0.6904 0.5208
H ×4 at 0.6906 0.6345 0.3125
S ×4 at 0.7677 0.1181 0.4471
O ×4 at 0.0281 0.6884 0.9992
O ×4 at 0.8104 0.4719 0.1528
O ×4 at 0.8120 0.6252 0.4872
O ×4 at 0.7535 0.0668 0.1638
O ×4 at 0.5283 0.1615 0.4527
Volume 169.7 Å³ per formula unit, formation energy -1.375 eV/atom

### NpCd
Space group P-6m2 (No. 187), 2 atoms in the conventional cell
Cell: a = 2.938 Å, c = 5.750 Å
Np ×1 at 0.6667 0.3333 0.0000
Cd ×1 at 0.0000 0.0000 0.5000
Volume 43.0 Å³ per formula unit, formation energy 0.040 eV/atom